# J2SbP, J = Ti, Zr and Hf, space group P6_3/mmc (No. 194) (calculated, machine-learned potential, ±0.05 eV per atom)

Ti2SbP: a 3.629 Å; c 12.499 Å; volume per formula unit 71.3 Å³; J–P distance 2.45 Å; formation energy -3.95 eV per formula unit. Zr2SbP: a 3.809 Å; c 13.206 Å; volume per formula unit 83.0 Å³; J–P distance 2.59 Å; formation energy -5.14 eV per formula unit. Hf2SbP: a 3.782 Å; c 13.032 Å; volume per formula unit 80.7 Å³; J–P distance 2.56 Å; formation energy -4.60 eV per formula unit.

* * *

# L2SnC, L = Ti, Zr and Hf, space group P6_3/mmc (No. 194) (±0.05 eV/atom)

Ti2SnC: a 3.157 Å; c 13.614 Å; L–C distance 2.14 Å; formation energy from the elements −0.798 eV/atom. Zr2SnC: a 3.354 Å; c 14.488 Å; L–C distance 2.30 Å; formation energy from the elements −0.937 eV/atom. Hf2SnC: a 3.320 Å; c 14.313 Å; L–C distance 2.28 Å; formation energy from the elements −0.916 eV/atom.

* * *

# Hf2GTc, G = V, Fe, Co, Ni, Cu and Zn, space group Fm-3m (No. 225)

compound,a (Å),volume per formula unit (Å³),G–Hf distance (Å),energy of formation (eV/atom)
Hf2VTc,6.567,70.8,2.84,-0.182
Hf2FeTc,6.389,65.2,2.77,-0.388
Hf2CoTc,6.394,65.3,2.77,-0.522
Hf2NiTc,6.418,66.1,2.78,-0.504
Hf2CuTc,6.474,67.8,2.80,-0.329
Hf2ZnTc,6.549,70.2,2.84,-0.342

* * *

# Hf2TcT, T = Fe, Ru and Os, space group Fm-3m (No. 225)

- Hf2TcFe: a 6.389 Å, volume per formula unit 65.2 Å³, T–Hf distance 2.77 Å, formation energy -0.388 eV/atom
- Hf2TcRu: a 6.451 Å, volume per formula unit 67.1 Å³, T–Hf distance 2.79 Å, formation energy -0.681 eV/atom
- Hf2TcOs: a 6.466 Å, volume per formula unit 67.6 Å³, T–Hf distance 2.80 Å, formation energy -0.637 eV/atom